## Relaxed crystal structures (calculated, ±5 kJ/mol per atom)

Ti2N2O
Space group P1 (No. 1), 40 atoms in the conventional cell
Cell: a = 8.341 Å, b = 8.399 Å, c = 8.407 Å, α = 108.20 °, β = 106.37 °, γ = 105.98 °
Ti ×1 at 0.4069 0.0399 0.9428; neighbours 3 N at 1.78–2.23 Å, 3 O at 2.11–2.81 Å
Ti ×1 at 0.8025 0.2704 0.0042; neighbours 2 N at 1.84–1.95 Å, 3 O at 1.89–2.05 Å
Ti ×1 at 0.6912 0.9825 0.6456; neighbours 1 N at 1.83 Å, 4 O at 1.87–2.04 Å
Ti ×1 at 0.2822 0.5235 0.7287; neighbours 1 O at 1.94 Å, 4 N at 2.01–2.15 Å, 2 Ti at 2.82–2.86 Å
Ti ×1 at 0.1508 0.2454 0.3552; neighbours 5 N at 1.95–1.99 Å, 1 Ti at 2.86 Å
Ti ×1 at 0.2424 0.4890 0.1765; neighbours 7 N at 1.89–2.88 Å, 2 Ti at 2.88–2.90 Å
Ti ×1 at 0.6055 0.2268 0.3582; neighbours 2 O at 1.87–1.93 Å, 3 N at 1.91–2.17 Å, 2 Ti at 2.69–2.82 Å
Ti ×1 at 0.5334 0.5231 0.5470; neighbours 5 N at 1.95–2.06 Å, 1 O at 2.01 Å, 1 Ti at 2.82 Å
Ti ×1 at 0.7838 0.7112 0.0219; neighbours 4 N at 1.82–2.47 Å, 1 O at 2.03 Å, 1 Ti at 2.82 Å
Ti ×1 at 0.9950 0.9459 0.4338; neighbours 3 N at 1.86–2.15 Å, 3 O at 2.08–2.24 Å, 2 Ti at 2.86–2.90 Å
Ti ×1 at 0.0997 0.2293 0.8017; neighbours 3 N at 1.87–1.98 Å, 2 O at 1.95–2.08 Å, 2 Ti at 2.86 Å
Ti ×1 at 0.2270 0.7294 0.5049; neighbours 2 O at 1.88–1.92 Å, 4 N at 1.90–2.86 Å, 1 Ti at 2.83 Å
Ti ×1 at 0.9590 0.7321 0.6854; neighbours 3 N at 1.81–2.03 Å, 2 O at 2.00–2.13 Å, 1 Ti at 2.85 Å
Ti ×1 at 0.3159 0.9823 0.3544; neighbours 2 O at 1.94–2.11 Å, 4 N at 1.95–2.10 Å, 4 Ti at 2.69–2.90 Å
Ti ×1 at 0.7248 0.5590 0.2663; neighbours 2 O at 1.94–2.20 Å, 5 N at 1.94–2.85 Å, 1 Ti at 2.82 Å
Ti ×1 at 0.1979 0.7322 0.0038; neighbours 5 N at 1.93–2.12 Å, 4 Ti at 2.72–2.90 Å
N ×1 at 0.3938 0.9725 0.1392; neighbours 4 Ti at 1.93–2.17 Å
N ×1 at 0.1029 0.2389 0.5715; neighbours 4 Ti at 1.97–2.15 Å
N ×1 at 0.0239 0.2911 0.1519; neighbours 3 Ti at 1.84–2.01 Å
N ×1 at 0.2727 0.5150 0.4812; neighbours 5 Ti at 1.90–2.43 Å
N ×1 at 0.7525 0.7895 0.2491; neighbours 3 Ti at 1.93 Å
N ×1 at 0.4024 0.2589 0.4036; neighbours 4 Ti at 1.91–2.10 Å
N ×1 at 0.2268 0.4979 0.9391; neighbours 4 Ti at 1.97–2.01 Å
N ×1 at 0.7502 0.4915 0.5130; neighbours 4 Ti at 1.98–2.28 Å
N ×1 at 0.5069 0.5880 0.3278; neighbours 1 N at 1.36 Å, 3 Ti at 1.98–2.08 Å
N ×1 at 0.2233 0.7171 0.2558; neighbours 4 Ti at 1.89–2.12 Å
N ×1 at 0.9550 0.7317 0.8993; neighbours 3 Ti at 1.81–1.98 Å
N ×1 at 0.5661 0.7424 0.4819; neighbours 1 N at 1.36 Å, 5 Ti at 1.83–2.86 Å
N ×1 at 0.0671 0.9748 0.2507; neighbours 4 Ti at 1.86–2.47 Å
N ×1 at 0.2802 0.1798 0.9435; neighbours 3 Ti at 1.78–2.88 Å
N ×1 at 0.7734 0.5005 0.0452; neighbours 3 Ti at 1.82–1.96 Å
N ×1 at 0.2182 0.7488 0.7631; neighbours 5 Ti at 2.03–2.23 Å
O ×1 at 0.6099 0.0246 0.8418; neighbours 3 Ti at 1.92–2.11 Å
O ×1 at 0.2836 0.9854 0.5743; neighbours 4 Ti at 1.92–2.81 Å
O ×1 at 0.6488 0.2621 0.1554; neighbours 4 Ti at 1.93–2.20 Å
O ×1 at 0.5442 0.6075 0.8031; neighbours 3 Ti at 1.94–2.03 Å
O ×1 at 0.6019 0.0757 0.4819; neighbours 3 Ti at 1.87–2.11 Å
O ×1 at 0.8689 0.2378 0.8033; neighbours 3 Ti at 1.89–1.98 Å
O ×1 at 0.9292 0.9533 0.6635; neighbours 4 Ti at 2.00–2.14 Å
O ×1 at 0.9798 0.6931 0.4300; neighbours 4 Ti at 1.88–2.13 Å
Volume 61.5 Å³ per formula unit, formation energy -821 kJ/mol

---

Hf2Pd
Space group Fd-3m (No. 227), 96 atoms in the conventional cell, origin choice 2
Cell: a = 12.338 Å
Hf ×16 at 0.0000 0.2500 0.7500; neighbours 6 Pd at 2.75 Å, 12 Hf at 3.19–4.36 Å
Hf ×48 at 0.8750 0.3750 0.1888; neighbours 4 Pd at 2.76–3.17 Å, 10 Hf at 3.19–3.28 Å
Pd ×32 at 0.7821 0.4679 0.9679; neighbours 9 Hf at 2.75–3.17 Å, 3 Pd at 3.24 Å
Volume 58.7 Å³ per formula unit, formation energy -136 kJ/mol
Same arrangement of atoms: Ti2Ni, Ti2Fe, Hf2Mn, Zr2Fe